Crystal structures (computed, machine-learned potential, ±5 kJ/mol per atom)

ErFe2Si2
Space group I4/mmm (No. 139), 10 atoms in the conventional cell
Cell: a = 3.902 Å, c = 9.697 Å
Er ×2 at 0.5000 0.5000 0.5000
Fe ×4 at 0.5000 0.0000 0.7500
Si ×4 at 0.0000 0.0000 0.6274
Volume 73.8 Å³ per formula unit, formation energy -301 kJ/mol

---

HoZnIn
Space group P6_3mc (No. 186), 6 atoms in the conventional cell
Cell: a = 4.585 Å, c = 7.183 Å
Ho ×2 at 0.0000 0.0000 0.5082
Zn ×2 at 0.3333 0.6667 0.7083
In ×2 at 0.3333 0.6667 0.2834
Volume 65.4 Å³ per formula unit, formation energy -167 kJ/mol

---

RbKMg14
Space group P-6m2 (No. 187), 16 atoms in the conventional cell
Cell: a = 6.846 Å, c = 10.628 Å
K ×1 at 0.0000 0.0000 0.0000
Rb ×1 at 0.0000 0.0000 0.5000
Mg ×3 at 0.0049 0.5025 0.0000
Mg ×3 at 0.0089 0.5044 0.5000
Mg ×6 at 0.1807 0.8193 0.2469
Mg ×2 at 0.6667 0.3333 0.2515
Volume 431.4 Å³ per formula unit, formation energy 317 kJ/mol

---

CsMgBr3
Space group P6_3/mmc (No. 194), 10 atoms in the conventional cell
Cell: a = 7.521 Å, c = 6.421 Å
Cs ×2 at 0.6667 0.3333 0.2500
Mg ×2 at 0.0000 0.0000 0.5000
Br ×6 at 0.6765 0.8382 0.2500
Volume 157.3 Å³ per formula unit, formation energy -940 kJ/mol